# Crystal structures of Tl4MgNi4O12 (calculated, machine-learned potential, ±3 kcal/mol)

a) P1, 240.0 Å³ per formula unit, energy above the lowest 15.8 kcal/mol
   Mg: 5 O at 1.96–2.13 Å
   Tl: 6 to 8 O at 2.10–3.09 Å
   Ni: 5 to 6 O at 1.84–2.33 Å
   O: 1 to 2 Ni at 1.84–2.33 Å, 2 to 3 Tl at 2.10–3.09 Å, 0 to 1 Mg at 1.96–2.13 Å
b) P1, 240.4 Å³ per formula unit, energy above the lowest 0.0 kcal/mol
   Mg: 5 O at 1.95–2.06 Å
   Tl: 6 to 7 O at 2.09–3.11 Å
   Ni: 5 to 6 O at 1.84–2.28 Å
   O: 1 to 2 Ni at 1.84–2.28 Å, 0 to 1 Mg at 1.95–2.06 Å, 1 to 3 Tl at 2.09–3.11 Å
c) P1, 255.1 Å³ per formula unit, energy above the lowest 21.1 kcal/mol
   Mg: 5 O at 1.95–2.06 Å
   Tl: 5 to 8 O at 2.09–3.11 Å
   Ni: 5 O at 1.84–2.12 Å
   O: 1 to 2 Ni at 1.84–2.12 Å, 1 to 3 Tl at 2.09–3.11 Å, 0 to 1 Mg at 1.95–2.06 Å

* * *

# Crystal structures of Tl4MgW2O8 (±10 kJ/mol)

1) P1, 290.8 Å³ per formula unit, energy above the lowest 60.7 kJ/mol
   Mg: 4 O at 1.99–2.14 Å
   Tl: 1 to 4 O at 2.46–2.92 Å
   W: 4 to 5 O at 1.76–2.33 Å
   O: 1 to 2 W at 1.76–2.33 Å, 0 to 1 Mg at 1.99–2.14 Å, 0 to 3 Tl at 2.46–2.92 Å
2) P1, 292.7 Å³ per formula unit, energy above the lowest 36.2 kJ/mol
   Mg: 4 O at 1.99–2.09 Å
   Tl: 1 to 4 O at 2.57–2.91 Å
   W: 4 to 5 O at 1.76–2.33 Å
   O: 1 to 2 W at 1.76–2.33 Å, 0 to 1 Mg at 1.99–2.09 Å, 0 to 2 Tl at 2.57–2.91 Å
3) P1, 319.8 Å³ per formula unit, energy above the lowest 0.0 kJ/mol
   Mg: 3 O at 1.89 Å
   Tl: 2 to 3 O at 2.34–3.02 Å
   W: 4 O at 1.73–1.80 Å
   O: 1 W at 1.73–1.80 Å, 0 to 1 Mg at 1.89 Å, 0 to 2 Tl at 2.34–3.02 Å

* * *

# Crystal structures of Tl4Sn5S12 (±14 kJ/mol)

A) P-1, 526.4 Å³ per formula unit, energy above the lowest 0.0 kJ/mol; a = 7.326 Å, b = 9.528 Å, c = 16.953 Å, α = 104.9 °, β = 90.3 °, γ = 112.1 °
   Tl: 4 to 9 S at 2.97–3.62 Å
   Sn: 4 to 6 S at 2.36–3.04 Å
   S: 2 to 3 Sn at 2.36–3.04 Å, 0 to 4 Tl at 2.97–3.62 Å

B) P-1, 534.8 Å³ per formula unit, energy above the lowest 103.7 kJ/mol; a = 7.416 Å, b = 9.854 Å, c = 16.319 Å, α = 94.7 °, β = 102.2 °, γ = 111.3 °
   Tl: 6 to 7 S at 2.98–3.50 Å
   Sn: 4 to 6 S at 2.31–3.25 Å
   S: 1 to 4 Sn at 2.31–3.25 Å, 0 to 4 Tl at 2.98–3.50 Å, 0 to 1 S at 2.09 Å